## Relaxed crystal structures (computed, from a machine-learned potential, ±0.07 eV/atom)

### ZnPb3
Space group Fm-3m (No. 225), 16 atoms in the conventional cell
Cell: a = 7.551 Å
Zn ×4 at 0.0000 0.0000 0.0000
Pb ×8 at 0.2500 0.2500 0.2500
Pb ×4 at 0.5000 0.5000 0.5000
Volume 107.6 Å³ per formula unit, formation energy 0.146 eV/atom
Same arrangement of atoms: Sn3Ge, In3Ge, K3Eu, CdTl3

---

### SrNi5P3
Space group Cmcm (No. 63), 36 atoms in the conventional cell
Cell: a = 3.595 Å, b = 11.718 Å, c = 11.574 Å
Sr ×4 at 0.5000 0.3375 0.7500
Ni ×8 at 0.5000 0.0505 0.8552
Ni ×8 at 0.0000 0.1979 0.5678
Ni ×4 at 0.5000 0.5000 0.0000
P ×4 at 0.0000 0.1153 0.7500
P ×8 at 0.5000 0.1185 0.4615
Volume 121.9 Å³ per formula unit, formation energy -0.755 eV/atom

---

### CsAcTe2
Space group Fm-3m (No. 225), 16 atoms in the conventional cell
Cell: a = 8.303 Å
Cs ×4 at 0.0000 0.0000 0.5000
Ac ×4 at 0.0000 0.0000 0.0000
Te ×8 at 0.7500 0.2500 0.7500
Volume 143.1 Å³ per formula unit, formation energy -1.470 eV/atom
Same arrangement of atoms: ThCu2Al, PmPt2Sn

---

### ThRh2Cd
Space group Fm-3m (No. 225), 16 atoms in the conventional cell
Cell: a = 6.723 Å
Th ×4 at 0.5000 0.5000 0.5000
Cd ×4 at 0.5000 0.0000 0.5000
Rh ×8 at 0.2500 0.7500 0.2500
Volume 76.0 Å³ per formula unit, formation energy -0.637 eV/atom
Same arrangement of atoms: YbDyRh2, TbPd2Pb, HoPd2Cd, ErPaOs2

---

### Na2P2O13
Space group P-1 (No. 2), 34 atoms in the conventional cell
Cell: a = 7.801 Å, b = 7.806 Å, c = 10.023 Å, α = 71.53 °, β = 71.31 °, γ = 69.94 °
Na ×2 at 0.0650 0.5888 0.0996
Na ×2 at 0.4093 0.9333 0.4030
P ×2 at 0.5913 0.6494 0.1462
P ×2 at 0.3476 0.4076 0.3560
O ×2 at 0.8097 0.5254 0.7133
O ×2 at 0.4753 0.1937 0.7837
O ×2 at 0.5303 0.4675 0.2508
O ×2 at 0.3011 0.5221 0.4872
O ×2 at 0.4767 0.6968 0.0153
O ×2 at 0.7895 0.5844 0.0694
O ×2 at 0.4120 0.2098 0.4322
O ×2 at 0.9026 0.9156 0.1733
O ×2 at 0.0853 0.0936 0.3259
O ×2 at 0.7723 0.9958 0.2547
O ×2 at 0.0111 0.2228 0.2411
O ×2 at 0.2179 0.7034 0.4456
O ×2 at 0.2951 0.7803 0.0577
Volume 264.1 Å³ per formula unit, formation energy -1.271 eV/atom

---

### LiFeSiO4
Space group Pc (No. 7), 14 atoms in the conventional cell
Cell: a = 4.985 Å, b = 5.134 Å, c = 8.256 Å, β = 126.87 °
Li ×2 at 0.4915 0.3177 0.0026
Fe ×2 at 0.9913 0.6765 0.0046
Si ×2 at 0.2379 0.1831 0.2534
O ×2 at 0.1558 0.3347 0.0551
O ×2 at 0.2892 0.8741 0.2399
O ×2 at 0.9261 0.2331 0.2643
O ×2 at 0.5707 0.3160 0.4528
Volume 84.5 Å³ per formula unit, formation energy -2.465 eV/atom

---

### Cd2ClO3
Space group Pnma (No. 62), 24 atoms in the conventional cell
Cell: a = 7.154 Å, b = 7.026 Å, c = 9.916 Å
Cd ×4 at 0.6808 0.2500 0.7011
Cd ×4 at 0.5000 0.0000 0.0000
Cl ×4 at 0.7125 0.2500 0.4452
O ×8 at 0.5518 0.5780 0.2117
O ×4 at 0.6605 0.2500 0.9378
Volume 124.6 Å³ per formula unit, formation energy -0.302 eV/atom

---

### Mg5C4O18
Space group P-1 (No. 2), 54 atoms in the conventional cell
Cell: a = 8.415 Å, b = 8.982 Å, c = 9.668 Å, α = 89.46 °, β = 65.03 °, γ = 89.91 °
Mg ×2 at 0.8611 0.5755 0.6534
Mg ×2 at 0.5037 0.4240 0.3538
Mg ×2 at 0.0075 0.0759 0.3494
Mg ×2 at 0.3595 0.9225 0.6537
Mg ×1 at 0.5000 0.5000 0.0000
Mg ×1 at 0.0000 0.0000 0.0000
C ×2 at 0.7462 0.7809 0.9288
C ×2 at 0.7547 0.2807 0.0749
C ×2 at 0.7408 0.8366 0.5177
C ×2 at 0.7611 0.3365 0.4810
O ×2 at 0.8832 0.0055 0.2246
O ×2 at 0.6148 0.5092 0.7756
O ×2 at 0.0423 0.5444 0.1983
O ×2 at 0.3056 0.3778 0.7578
O ×2 at 0.7877 0.0842 0.7976
O ×2 at 0.5409 0.9611 0.1983
O ×2 at 0.6267 0.6924 0.0055
O ×2 at 0.7209 0.3858 0.0012
O ×2 at 0.2250 0.0974 0.0150
O ×2 at 0.1110 0.7982 0.9812
O ×2 at 0.8493 0.7560 0.7840
O ×2 at 0.6402 0.2593 0.2185
O ×2 at 0.7241 0.6996 0.5539
O ×2 at 0.7803 0.2017 0.4407
O ×2 at 0.1164 0.5956 0.4984
O ×2 at 0.6189 0.4054 0.4999
O ×2 at 0.1184 0.0939 0.5000
O ×2 at 0.6161 0.9050 0.4999
Volume 331.2 Å³ per formula unit, formation energy -1.414 eV/atom


## Relaxed crystal structure (±0.7 kcal/mol per atom)

BaB2O4
Space group R3c (No. 161), 126 atoms in the conventional cell
Cell: a = 12.503 Å, c = 12.594 Å
Ba ×18; neighbours 8 O at 2.62–3.00 Å
B ×18; neighbours 3 O at 1.32–1.41 Å
B ×18; neighbours 3 O at 1.32–1.41 Å
O ×18; neighbours 2 B at 1.40 Å, 1 Ba at 2.74 Å
O ×18; neighbours 1 B at 1.32 Å, 3 Ba at 2.62–2.88 Å
O ×18; neighbours 2 B at 1.40 Å, 1 Ba at 2.76 Å
O ×18; neighbours 1 B at 1.32 Å, 3 Ba at 2.69–3.00 Å
Volume 94.7 Å³ per formula unit, formation energy -487 kcal/mol